Relaxed crystal structures (computed, machine-learned potential, ±5 kJ/mol per atom)

### NaTi2P3O12
Space group C2/c (No. 15), 72 atoms in the conventional cell
Cell: a = 14.864 Å, b = 8.522 Å, c = 8.728 Å, β = 124.09 °
Na ×4 at 0.0000 0.6168 0.7500
Ti ×8 at 0.1083 0.7545 0.5685
P ×8 at 0.8612 0.6127 0.2601
P ×4 at 0.0000 0.9618 0.7500
O ×8 at 0.0465 0.6840 0.0575
O ×8 at 0.8830 0.6338 0.1093
O ×8 at 0.8555 0.4357 0.2810
O ×8 at 0.9342 0.9358 0.0778
O ×8 at 0.0789 0.8572 0.7364
O ×8 at 0.7545 0.6902 0.2040
Volume 228.9 Å³ per formula unit, formation energy -4866 kJ/mol

### MgMo4Te2Se4S2
Space group R3m (No. 160), 39 atoms in the conventional cell
Cell: a = 3.296 Å, c = 86.180 Å
Mg ×3 at 0.3333 0.6667 0.1787
Te ×3 at 0.3333 0.6667 0.1429
Te ×3 at 0.3333 0.6667 0.0991
Mo ×3 at 0.3333 0.6667 0.8976
Mo ×3 at 0.3333 0.6667 0.0445
Mo ×3 at 0.6667 0.3333 0.9722
Mo ×3 at 0.6667 0.3333 0.1211
Se ×3 at 0.3333 0.6667 0.9915
Se ×3 at 0.3333 0.6667 0.2117
Se ×3 at 0.6667 0.3333 0.9169
Se ×3 at 0.3333 0.6667 0.9530
S ×3 at 0.6667 0.3333 0.0268
S ×3 at 0.6667 0.3333 0.0621
Volume 270.3 Å³ per formula unit, formation energy -752 kJ/mol

### Y2GeI2
Space group R-3m (No. 166), 15 atoms in the conventional cell
Cell: a = 4.195 Å, c = 31.379 Å
Y ×6 at 0.3333 0.6667 0.2840
Ge ×3 at 0.6667 0.3333 0.3333
I ×6 at 0.0000 0.0000 0.2206
Volume 159.4 Å³ per formula unit, formation energy -685 kJ/mol
Same arrangement of atoms: Nb2CS2, Ta2CS2, La2GeI2

### FeH14C4NOF4
Space group P-1 (No. 2), 50 atoms in the conventional cell
Cell: a = 7.010 Å, b = 8.040 Å, c = 8.944 Å, α = 66.09 °, β = 82.56 °, γ = 70.88 °
Fe ×2 at 0.1762 0.0065 0.8721
H ×2 at 0.7586 0.4892 0.6436
H ×2 at 0.5938 0.6665 0.8870
H ×2 at 0.5452 0.6949 0.6244
H ×2 at 0.8097 0.4607 0.9207
H ×2 at 0.1104 0.6675 0.7524
H ×2 at 0.2570 0.2900 0.5244
H ×2 at 0.7873 0.9661 0.5136
H ×2 at 0.4558 0.8304 0.1179
H ×2 at 0.0705 0.6800 0.5546
H ×2 at 0.0779 0.4662 0.7305
H ×2 at 0.2413 0.8013 0.1735
H ×2 at 0.1714 0.3347 0.0543
H ×2 at 0.8381 0.9457 0.7123
H ×2 at 0.4078 0.0396 0.3360
C ×2 at 0.2938 0.3564 0.3964
C ×2 at 0.7570 0.6156 0.8781
C ×2 at 0.7532 0.9091 0.6433
C ×2 at 0.9644 0.3788 0.3159
N ×2 at 0.8132 0.6970 0.7025
O ×2 at 0.6604 0.1901 0.9155
F ×2 at 0.9794 0.8621 0.9785
F ×2 at 0.7038 0.1438 0.2449
F ×2 at 0.0254 0.8135 0.2862
F ×2 at 0.6453 0.8478 0.1856
Volume 217.7 Å³ per formula unit, formation energy -1953 kJ/mol

### CaCu2O4
Space group P1 (No. 1), 42 atoms in the conventional cell
Cell: a = 5.914 Å, b = 5.938 Å, c = 14.756 Å, α = 81.23 °, β = 83.34 °, γ = 67.85 °
Ca ×1 at 0.3599 0.3432 0.9523
Ca ×1 at 0.0462 0.0166 0.6077
Ca ×1 at 0.9822 0.9999 0.9998
Ca ×1 at 0.6694 0.6928 0.2779
Ca ×1 at 0.3233 0.2913 0.7266
Ca ×1 at 0.0057 0.0100 0.3692
Cu ×1 at 0.8440 0.8203 0.8252
Cu ×1 at 0.3430 0.8166 0.8365
Cu ×1 at 0.5192 0.5028 0.4979
Cu ×1 at 0.8457 0.3231 0.8245
Cu ×1 at 0.6814 0.6550 0.6643
Cu ×1 at 0.0156 0.5115 0.5004
Cu ×1 at 0.1398 0.1817 0.1699
Cu ×1 at 0.5225 0.0012 0.5001
Cu ×1 at 0.1552 0.6623 0.1716
Cu ×1 at 0.3286 0.3381 0.3405
Cu ×1 at 0.6274 0.1883 0.1701
Cu ×1 at 0.6171 0.6759 0.0530
O ×1 at 0.7163 0.0960 0.8870
O ×1 at 0.1360 0.9862 0.7463
O ×1 at 0.1069 0.7111 0.8968
O ×1 at 0.1272 0.2131 0.8859
O ×1 at 0.5708 0.4582 0.7615
O ×1 at 0.4174 0.7616 0.5801
O ×1 at 0.5778 0.9074 0.7583
O ×1 at 0.5540 0.6326 0.9344
O ×1 at 0.7928 0.3955 0.5819
O ×1 at 0.7075 0.7038 0.4280
O ×1 at 0.9469 0.5602 0.7548
O ×1 at 0.8371 0.8216 0.5631
O ×1 at 0.1840 0.1812 0.4475
O ×1 at 0.0435 0.4317 0.2609
O ×1 at 0.2398 0.6222 0.4151
O ×1 at 0.3328 0.3091 0.5715
O ×1 at 0.3210 0.3704 0.1040
O ×1 at 0.4052 0.0677 0.2608
O ×1 at 0.6239 0.2359 0.4155
O ×1 at 0.4675 0.4871 0.2359
O ×1 at 0.7773 0.8155 0.1180
O ×1 at 0.9507 0.9771 0.2264
O ×1 at 0.8372 0.3347 0.0874
O ×1 at 0.3003 0.8894 0.0915
Volume 78.9 Å³ per formula unit, formation energy -823 kJ/mol

### DyBO3
Space group Ama2 (No. 40), 20 atoms in the conventional cell
Cell: a = 8.515 Å, b = 6.497 Å, c = 4.272 Å
Dy ×4 at 0.0000 0.0000 0.9413
B ×4 at 0.7500 0.8630 0.3704
O ×8 at 0.8961 0.8297 0.5024
O ×4 at 0.7500 0.4308 0.5676
Volume 59.1 Å³ per formula unit, formation energy -1623 kJ/mol

### CuNbO3
Space group C2/m (No. 12), 40 atoms in the conventional cell
Cell: a = 9.465 Å, b = 8.436 Å, c = 6.762 Å, β = 90.84 °
Nb ×4 at 0.0000 0.7981 0.0000
Nb ×4 at 0.2502 0.5000 0.7652
Cu ×4 at 0.0000 0.8302 0.5000
Cu ×4 at 0.7301 0.5000 0.7157
O ×4 at 0.8204 0.5000 0.4804
O ×4 at 0.6295 0.5000 0.9472
O ×8 at 0.9023 0.8336 0.7384
O ×8 at 0.1303 0.3384 0.8906
Volume 67.5 Å³ per formula unit, formation energy -1037 kJ/mol

### CeAu2Si2
Space group I4/mmm (No. 139), 10 atoms in the conventional cell
Cell: a = 4.288 Å, c = 10.167 Å
Ce ×2 at 0.0000 0.0000 0.0000
Si ×4 at 0.0000 0.0000 0.6147
Au ×4 at 0.0000 0.5000 0.7500
Volume 93.5 Å³ per formula unit, formation energy -306 kJ/mol
Same arrangement of atoms: TbRu2P2, LaPd2Ge2, SmRu2P2, HoOs2Si2